Relaxed crystal structures (computed, ±0.05 eV/atom)

NdGa2
Space group P6/mmm (No. 191), 3 atoms in the conventional cell
Cell: a = 4.244 Å, c = 4.199 Å
Nd ×1 at 0.0000 0.0000 0.0000; neighbours 12 Ga at 3.23 Å, 8 Nd at 4.20–4.24 Å
Ga ×2 at 0.3333 0.6667 0.5000; neighbours 3 Ga at 2.45 Å, 6 Nd at 3.23 Å
Volume 65.5 Å³ per formula unit, formation energy -0.802 eV/atom

---

Nd4Ni2Ga17
Space group Cm (No. 8), 46 atoms in the conventional cell
Cell: a = 46.719 Å, b = 4.148 Å, c = 4.406 Å, β = 93.86 °
Nd ×2 at 0.8064 0.5000 0.2916; neighbours 17 Ga at 3.24–4.03 Å, 4 Nd at 4.15–4.41 Å
Nd ×2 at 0.6926 0.0000 0.7149; neighbours 16 Ga at 3.23–3.52 Å, 4 Nd at 4.15–4.41 Å
Nd ×2 at 0.5788 0.5000 0.1238; neighbours 3 Ni at 2.84–3.65 Å, 14 Ga at 3.10–3.57 Å, 4 Nd at 4.15–4.41 Å
Nd ×2 at 0.9221 0.0000 0.8686; neighbours 16 Ga at 3.15–3.61 Å, 1 Ni at 3.69 Å, 4 Nd at 4.15–4.41 Å
Ga ×2 at 0.8928 0.5000 0.3581; neighbours 5 Ga at 2.40–2.58 Å, 5 Nd at 3.29–4.03 Å
Ga ×2 at 0.6053 0.0000 0.6407; neighbours 5 Ga at 2.49–2.62 Å, 4 Nd at 3.26 Å
Ga ×2 at 0.9443 0.5000 0.3671; neighbours 5 Ga at 2.40–2.63 Å, 4 Nd at 3.15–3.25 Å
Ga ×2 at 0.5522 0.0000 0.6638; neighbours 2 Ni at 2.42 Å, 3 Ga at 2.49–2.54 Å, 4 Nd at 3.10–3.45 Å
Ga ×2 at 0.6676 0.5000 0.2009; neighbours 5 Ga at 2.42–2.60 Å, 4 Nd at 3.23–3.25 Å
Ga ×2 at 0.8318 0.0000 0.8065; neighbours 5 Ga at 2.41–2.59 Å, 4 Nd at 3.24–3.26 Å
Ga ×2 at 0.6380 0.5000 0.6793; neighbours 6 Ga at 2.57–2.99 Å, 4 Nd at 3.28–3.57 Å
Ga ×2 at 0.6356 0.0000 0.1645; neighbours 6 Ga at 2.56–2.99 Å, 4 Nd at 3.36–3.48 Å
Ga ×2 at 0.8610 0.0000 0.3271; neighbours 6 Ga at 2.55–3.00 Å, 4 Nd at 3.28–3.61 Å
Ga ×2 at 0.8640 0.5000 0.8368; neighbours 6 Ga at 2.56–3.00 Å, 4 Nd at 3.41–3.49 Å
Ga ×2 at 0.7194 0.5000 0.2304; neighbours 5 Ga at 2.42–2.58 Å, 4 Nd at 3.26–3.28 Å
Ga ×2 at 0.7800 0.0000 0.7752; neighbours 5 Ga at 2.41–2.58 Å, 4 Nd at 3.26 Å
Ga ×2 at 0.7482 0.5000 0.7506; neighbours 8 Ga at 2.55–3.04 Å, 4 Nd at 3.32–3.50 Å
Ga ×2 at 0.7512 0.0000 0.2548; neighbours 8 Ga at 2.55–3.04 Å, 4 Nd at 3.31–3.52 Å
Ga ×2 at 0.5258 0.0000 0.1480; neighbours 4 Ni at 2.47–2.55 Å, 3 Ga at 2.51–2.58 Å, 2 Nd at 3.24 Å
Ga ×2 at 0.9787 0.0000 0.4517; neighbours 3 Ni at 2.42–2.45 Å, 4 Ga at 2.63–2.86 Å, 2 Nd at 3.32–3.56 Å
Ga ×2 at 0.9744 0.5000 0.8917; neighbours 2 Ni at 2.43 Å, 5 Ga at 2.58–2.86 Å, 2 Nd at 3.20 Å
Ni ×2 at 0.5011 0.5000 0.9713; neighbours 6 Ga at 2.42–2.47 Å, 2 Ni at 2.56–2.63 Å, 2 Nd at 3.65–3.69 Å
Ni ×2 at 0.5305 0.5000 0.4825; neighbours 5 Ga at 2.42–2.55 Å, 2 Ni at 2.56–2.63 Å, 2 Nd at 2.84–3.49 Å
Volume 426.0 Å³ per formula unit, formation energy -0.505 eV/atom

---

NdNiGa4
Space group Cmcm (No. 63), 24 atoms in the conventional cell
Cell: a = 4.111 Å, b = 15.547 Å, c = 6.483 Å
Nd ×4 at 0.5000 0.6149 0.7500; neighbours 13 Ga at 2.94–3.32 Å, 4 Ni at 3.25–3.65 Å, 4 Nd at 4.11–4.82 Å
Ga ×4 at 0.5000 0.0000 0.0000; neighbours 6 Ga at 2.86–2.95 Å, 4 Nd at 3.17 Å
Ga ×4 at 0.0000 0.9257 0.7500; neighbours 1 Ni at 2.31 Å, 8 Ga at 2.86–3.00 Å, 3 Nd at 2.94–3.30 Å
Ga ×8 at 0.5000 0.8116 0.9488; neighbours 3 Ni at 2.39–2.49 Å, 6 Ga at 2.58–3.00 Å, 3 Nd at 3.06–3.32 Å
Ni ×4 at 0.0000 0.7769 0.7500; neighbours 7 Ga at 2.31–2.49 Å, 4 Nd at 3.25–3.65 Å
Volume 103.6 Å³ per formula unit, formation energy -0.644 eV/atom

---

Nd2NiGa12
Space group P4/nbm (No. 125), 30 atoms in the conventional cell, origin choice 2
Cell: a = 5.966 Å, c = 15.339 Å
Nd ×4 at 0.7500 0.2500 0.2438; neighbours 16 Ga at 3.12–3.96 Å, 1 Ni at 3.74 Å, 4 Nd at 4.22 Å
Ga ×8 at 0.5767 0.0767 0.4288; neighbours 6 Ga at 2.54–3.01 Å, 2 Nd at 3.19–3.96 Å
Ga ×8 at 0.5004 0.0004 0.9161; neighbours 2 Ni at 2.47 Å, 7 Ga at 2.57–2.98 Å, 2 Nd at 3.23 Å
Ga ×4 at 0.7500 0.7500 0.3405; neighbours 5 Ga at 2.41–2.59 Å, 4 Nd at 3.33 Å
Ga ×4 at 0.7500 0.7500 0.1833; neighbours 5 Ga at 2.41–2.60 Å, 4 Nd at 3.12 Å
Ni ×2 at 0.7500 0.2500 0.0000; neighbours 8 Ga at 2.47 Å, 2 Nd at 3.74 Å
Volume 273.0 Å³ per formula unit, formation energy -0.486 eV/atom

---

Nd3Ni6Ga2
Space group Im-3m (No. 229), 44 atoms in the conventional cell
Cell: a = 8.974 Å
Nd ×12 at 0.5000 0.5000 0.2105; neighbours 8 Ni at 2.81–3.05 Å, 4 Ga at 3.19 Å, 5 Nd at 3.67–3.78 Å
Ga ×8 at 0.7500 0.7500 0.2500; neighbours 6 Ni at 2.50 Å, 6 Nd at 3.19 Å
Ni ×24 at 0.8366 0.8366 0.5000; neighbours 2 Ga at 2.50 Å, 6 Ni at 2.59–2.93 Å, 4 Nd at 2.81–3.05 Å
Volume 180.7 Å³ per formula unit, formation energy -0.511 eV/atom

---

NdNiGa
Space group Pnma (No. 62), 12 atoms in the conventional cell
Cell: a = 7.018 Å, b = 4.380 Å, c = 7.301 Å
Nd ×4 at 0.0283 0.7500 0.6904; neighbours 6 Ni at 2.81–3.38 Å, 6 Ga at 3.01–3.21 Å, 6 Nd at 3.56–4.38 Å
Ga ×4 at 0.1676 0.7500 0.0797; neighbours 4 Ni at 2.53–2.62 Å, 6 Nd at 3.01–3.21 Å
Ni ×4 at 0.7951 0.7500 0.0957; neighbours 4 Ga at 2.53–2.62 Å, 6 Nd at 2.81–3.38 Å
Volume 56.1 Å³ per formula unit, formation energy -0.640 eV/atom

---

NdNiGa3
Space group I-4m2 (No. 119), 10 atoms in the conventional cell
Cell: a = 4.097 Å, c = 10.521 Å
Nd ×2 at 0.0000 0.0000 0.0000; neighbours 14 Ga at 3.15–4.02 Å, 4 Ni at 3.33 Å, 4 Nd at 4.10 Å
Ga ×4 at 0.5000 0.5000 0.1180; neighbours 3 Ga at 2.47 Å, 2 Ni at 2.47 Å, 5 Nd at 3.15–4.02 Å
Ga ×2 at 0.0000 0.5000 0.2500; neighbours 4 Ga at 2.47 Å, 4 Ni at 2.90 Å, 4 Nd at 3.33 Å
Ni ×2 at 0.5000 0.0000 0.2500; neighbours 8 Ga at 2.47–2.90 Å, 4 Nd at 3.33 Å
Volume 88.3 Å³ per formula unit, formation energy -0.633 eV/atom

---

Nd2Ni2Ga
Space group Immm (No. 71), 10 atoms in the conventional cell
Cell: a = 4.250 Å, b = 5.379 Å, c = 8.474 Å
Nd ×4 at 0.0000 0.0000 0.7991; neighbours 6 Ni at 2.90–3.01 Å, 4 Ga at 3.18–3.31 Å, 7 Nd at 3.41–4.25 Å
Ga ×2 at 0.5000 0.0000 0.5000; neighbours 4 Ni at 2.55 Å, 8 Nd at 3.18–3.31 Å
Ni ×4 at 0.0000 0.7385 0.5000; neighbours 2 Ga at 2.55 Å, 2 Ni at 2.57–2.81 Å, 6 Nd at 2.90–3.01 Å
Volume 96.9 Å³ per formula unit, formation energy -0.529 eV/atom

Relaxed crystal structures (±0.05 eV per atom)

NdGaO3
Space group P4mm (No. 99), 5 atoms in the conventional cell
Cell: a = 3.686 Å, c = 4.528 Å
Nd ×1 at 0.5000 0.5000 0.3082
Ga ×1 at 0.0000 0.0000 0.7557
O ×2 at 0.0000 0.5000 0.6364
O ×1 at 0.0000 0.0000 0.1635
Volume 61.5 Å³ per formula unit, formation energy -14.83 eV per formula unit
Same arrangement of atoms: PbAlO3, PrGaO3

---

NdGaO3
Space group Pnma (No. 62), 20 atoms in the conventional cell
Cell: a = 5.488 Å, b = 7.662 Å, c = 5.399 Å
Nd ×4 at 0.4550 0.7500 0.9902
Ga ×4 at 0.5000 0.5000 0.5000
O ×8 at 0.2082 0.9568 0.7083
O ×4 at 0.9804 0.2500 0.9186
Volume 56.8 Å³ per formula unit, formation energy -15.39 eV per formula unit

---

Nd4Ga2O9
Space group P2_1/c (No. 14), 60 atoms in the conventional cell
Cell: a = 7.734 Å, b = 10.925 Å, c = 11.423 Å, β = 109.05 °
Nd ×4 at 0.5211 0.6043 0.2824
Nd ×4 at 0.6658 0.1228 0.5721
Nd ×4 at 0.9768 0.0896 0.1951
Nd ×4 at 0.1650 0.3782 0.0875
Ga ×4 at 0.2165 0.8130 0.1270
Ga ×4 at 0.3458 0.3163 0.3861
O ×4 at 0.5689 0.2518 0.3883
O ×4 at 0.6370 0.7708 0.9575
O ×4 at 0.2146 0.2246 0.2518
O ×4 at 0.9236 0.9960 0.6043
O ×4 at 0.4302 0.4911 0.1016
O ×4 at 0.7033 0.9715 0.1755
O ×4 at 0.7660 0.2253 0.2313
O ×4 at 0.7784 0.4720 0.3262
O ×4 at 0.9300 0.2674 0.5254
Volume 228.1 Å³ per formula unit, formation energy -49.47 eV per formula unit

---

Nd3Ga5O12
Space group Ia-3d (No. 230), 160 atoms in the conventional cell
Cell: a = 12.454 Å
Nd ×24 at 0.5000 0.7500 0.1250
Ga ×24 at 0.0000 0.2500 0.8750
Ga ×16 at 0.7500 0.7500 0.7500
O ×96 at 0.6014 0.6974 0.7799
Volume 241.5 Å³ per formula unit, formation energy -58.16 eV per formula unit
Same arrangement of atoms: Pr3Ga5O12, Eu3Al5O12, Eu3Fe5O12, Y3Fe5O12

---

Nd4Ga2S5O4
Space group Pbca (No. 61), 120 atoms in the conventional cell
Cell: a = 5.718 Å, b = 18.285 Å, c = 22.537 Å
Nd ×8 at 0.9852 0.4475 0.4299
Nd ×8 at 0.4751 0.4638 0.3107
Nd ×8 at 0.0302 0.4102 0.6833
Nd ×8 at 0.4867 0.9267 0.9479
Ga ×8 at 0.0206 0.7295 0.7011
Ga ×8 at 0.8592 0.7679 0.4454
S ×8 at 0.5399 0.8913 0.3079
S ×8 at 0.9015 0.1814 0.0139
S ×8 at 0.0268 0.6263 0.9227
S ×8 at 0.3530 0.2658 0.7916
S ×8 at 0.6522 0.7017 0.3778
O ×8 at 0.2280 0.5243 0.1232
O ×8 at 0.2302 0.5290 0.3766
O ×8 at 0.7217 0.9639 0.7505
O ×8 at 0.2563 0.5034 1.0000
Volume 294.5 Å³ per formula unit, formation energy -38.94 eV per formula unit

---

SrNdGaO4
Space group I4mm (No. 107), 14 atoms in the conventional cell
Cell: a = 3.802 Å, c = 12.348 Å
Sr ×2 at 0.0000 0.0000 0.3570
Nd ×2 at 0.5000 0.5000 0.1407
Ga ×2 at 0.5000 0.5000 0.4947
O ×4 at 0.5000 0.0000 0.0071
O ×2 at 0.0000 0.0000 0.1647
O ×2 at 0.5000 0.5000 0.3288
Volume 89.3 Å³ per formula unit, formation energy -21.64 eV per formula unit
Same arrangement of atoms: SrLaGaO4, SrCuLaO4, SrLaVO4, BaLaFeO4

---

Nd2PdGa12
Space group P4/nbm (No. 125), 30 atoms in the conventional cell, origin choice 2
Cell: a = 6.037 Å, c = 15.397 Å
Nd ×4 at 0.7500 0.2500 0.2458
Ga ×4 at 0.2500 0.2500 0.1862
Ga ×4 at 0.2500 0.2500 0.3432
Ga ×8 at 0.5003 0.0003 0.9111
Ga ×8 at 0.5776 0.0776 0.4295
Pd ×2 at 0.7500 0.2500 0.0000
Volume 280.5 Å³ per formula unit, formation energy -7.77 eV per formula unit
Same arrangement of atoms: Nd2NiGa12, Ce2CuGa12, Sm2PdGa12, Pr2PdGa12

---

Nd2PdGa7
Space group P-4m2 (No. 115), 10 atoms in the conventional cell
Cell: a = 4.214 Å, c = 10.603 Å
Nd ×2 at 0.0000 0.5000 0.7520
Ga ×2 at 0.5000 0.0000 0.8696
Ga ×2 at 0.0000 0.5000 0.3594
Ga ×1 at 0.5000 0.5000 0.5000
Ga ×1 at 0.5000 0.5000 0.0000
Ga ×1 at 0.0000 0.0000 0.5000
Pd ×1 at 0.0000 0.0000 0.0000
Volume 188.3 Å³ per formula unit, formation energy -6.75 eV per formula unit